## LaFe5H7 polymorphs (computed, machine-learned potential, ±7 meV/atom)

A) Cccm, 112.2 Å³ per formula unit, energy above the lowest 0 meV/atom; a = 5.809 Å, b = 9.451 Å, c = 8.172 Å
   La: 10 H at 2.35–2.77 Å
   Fe: 3 to 5 H at 1.70–1.92 Å, 2 to 4 Fe at 2.52–2.60 Å
   H: 2 to 4 Fe at 1.70–1.92 Å, 1 to 2 La at 2.35–2.77 Å

B) C2, 113.4 Å³ per formula unit, energy above the lowest 3 meV/atom; a = 5.790 Å, b = 10.015 Å, c = 7.822 Å, β = 90.1 °
   La: 12 H at 2.42–3.24 Å
   Fe: 4 to 5 H at 1.70–2.00 Å, 4 to 6 Fe at 2.51–2.65 Å
   H: 2 to 5 Fe at 1.70–2.00 Å, 0 to 2 La at 2.42–3.24 Å